Relaxed crystal structure (calculated, from a machine-learned potential, ±0.03 eV per atom)

### Ca2MnWO6
Space group R3 (No. 146), 30 atoms in the conventional cell
Cell: a = 5.543 Å, c = 13.746 Å
Ca ×3; neighbours 6 O at 2.29–2.51 Å
Ca ×3; neighbours 6 O at 2.34–2.44 Å
Mn ×3; neighbours 6 O at 2.08–2.23 Å
W ×3; neighbours 6 O at 1.88–1.96 Å
O ×9; neighbours 1 W at 1.88 Å, 1 Mn at 2.23 Å, 2 Ca at 2.34–2.51 Å
O ×9; neighbours 1 W at 1.96 Å, 1 Mn at 2.08 Å, 2 Ca at 2.29–2.44 Å
Volume 121.9 Å³ per formula unit, formation energy -27.85 eV per formula unit
Same arrangement of atoms: Pb2MnWO6, MgBi2TiO6, CrFeBi2O6